## Relaxed crystal structures (calculated, from a machine-learned potential, ±0.05 eV/atom)

RbC2N3
Space group P2_1/c (No. 14), 72 atoms in the conventional cell
Cell: a = 3.826 Å, b = 12.213 Å, c = 25.237 Å, β = 97.81 °
Rb ×4 at 0.0430 0.8493 0.5146; neighbours 9 N at 2.93–3.82 Å
Rb ×4 at 0.8642 0.9094 0.8981; neighbours 7 N at 2.95–3.41 Å
Rb ×4 at 0.5849 0.4831 0.7568; neighbours 9 N at 2.94–3.79 Å
C ×4 at 0.7225 0.6700 0.6202; neighbours 3 N at 1.34–1.37 Å
C ×4 at 0.1903 0.7608 0.2914; neighbours 2 N at 1.17–1.31 Å
C ×4 at 0.3748 0.0023 0.4014; neighbours 2 N at 1.18–1.30 Å
C ×4 at 0.0542 0.2047 0.7936; neighbours 3 N at 1.34 Å
C ×4 at 0.5368 0.8708 0.0327; neighbours 2 N at 1.18–1.30 Å
C ×4 at 0.7819 0.6539 0.1497; neighbours 3 N at 1.34–1.36 Å
N ×4 at 0.0882 0.3133 0.8008; neighbours 2 C at 1.34 Å, 2 Rb at 2.94–3.12 Å
N ×4 at 0.9158 0.1656 0.7449; neighbours 2 C at 1.31–1.36 Å, 2 Rb at 2.94 Å
N ×4 at 0.1488 0.1288 0.8318; neighbours 2 C at 1.34 Å, 3 Rb at 3.13–3.79 Å
N ×4 at 0.6816 0.7777 0.6084; neighbours 2 C at 1.35 Å, 2 Rb at 3.03–3.28 Å
N ×4 at 0.4904 0.5427 0.9412; neighbours 1 C at 1.18 Å, 4 Rb at 2.93–3.41 Å
N ×4 at 0.2981 0.6996 0.3256; neighbours 1 C at 1.17 Å, 3 Rb at 2.95–3.12 Å
N ×4 at 0.5494 0.1539 0.0123; neighbours 1 C at 1.18 Å, 4 Rb at 2.98–3.30 Å
N ×4 at 0.2417 0.0435 0.3558; neighbours 2 C at 1.30–1.36 Å, 3 Rb at 2.99–3.82 Å
N ×4 at 0.6327 0.5938 0.5811; neighbours 2 C at 1.30–1.37 Å, 2 Rb at 2.96–3.04 Å
Volume 97.4 Å³ per formula unit, formation energy -0.163 eV/atom

---

Rb2CN2
Space group P-1 (No. 2), 5 atoms in the conventional cell
Cell: a = 4.220 Å, b = 4.233 Å, c = 5.942 Å, α = 76.99 °, β = 76.62 °, γ = 89.12 °
Rb ×2 at 0.8251 0.8229 0.2865; neighbours 6 N at 2.91–3.33 Å
C ×1 at 0.5000 0.5000 0.0000; neighbours 2 N at 1.24 Å
N ×2 at 0.3458 0.3431 0.1960; neighbours 1 C at 1.24 Å, 6 Rb at 2.91–3.33 Å
Volume 100.5 Å³ per formula unit, formation energy -0.499 eV/atom